Relaxed crystal structures (computed, machine-learned potential, ±0.03 eV/atom)

### Ba11Nb6S28
Space group P1 (No. 1), 45 atoms in the conventional cell
Cell: a = 6.760 Å, b = 11.937 Å, c = 14.333 Å, α = 97.87 °, β = 100.72 °, γ = 90.81 °
Ba ×1 at 0.1009 0.0439 0.2135
Ba ×1 at 0.2987 0.1030 0.5989
Ba ×1 at 0.6225 0.5227 0.2093
Ba ×1 at 0.8067 0.5969 0.6135
Ba ×1 at 0.9608 0.6593 0.9918
Ba ×1 at 0.0508 0.3145 0.0077
Ba ×1 at 0.2036 0.4011 0.3961
Ba ×1 at 0.3759 0.4714 0.7927
Ba ×1 at 0.4682 0.8770 0.9888
Ba ×1 at 0.6827 0.9001 0.3930
Ba ×1 at 0.8972 0.9621 0.7871
Nb ×1 at 0.6252 0.2045 0.2758
Nb ×1 at 0.7777 0.2676 0.5102
Nb ×1 at 0.8576 0.2699 0.7456
Nb ×1 at 0.1365 0.7077 0.2556
Nb ×1 at 0.2159 0.7586 0.4900
Nb ×1 at 0.3754 0.7796 0.7213
S ×1 at 0.8770 0.2883 0.2127
S ×1 at 0.6014 0.0272 0.1946
S ×1 at 0.3531 0.2864 0.1991
S ×1 at 0.9431 0.1489 0.4045
S ×1 at 0.6920 0.4053 0.4092
S ×1 at 0.4548 0.1568 0.4070
S ×1 at 0.0659 0.3558 0.6041
S ×1 at 0.7920 0.1068 0.6125
S ×1 at 0.5705 0.3443 0.6261
S ×1 at 0.1802 0.2187 0.8009
S ×1 at 0.9027 0.4632 0.8206
S ×1 at 0.6931 0.2016 0.8482
S ×1 at 0.5231 0.4192 0.9958
S ×1 at 0.3052 0.7969 0.1633
S ×1 at 0.8175 0.7738 0.2023
S ×1 at 0.0951 0.5292 0.1664
S ×1 at 0.4245 0.6543 0.3741
S ×1 at 0.1904 0.8994 0.3883
S ×1 at 0.9496 0.6410 0.3949
S ×1 at 0.5445 0.8361 0.5862
S ×1 at 0.3033 0.6044 0.5977
S ×1 at 0.0378 0.8481 0.5998
S ×1 at 0.6545 0.7180 0.8106
S ×1 at 0.4054 0.9702 0.7835
S ×1 at 0.1432 0.7245 0.8097
S ×1 at 0.9253 0.9262 0.0028
S ×1 at 0.4726 0.5954 0.0058
S ×1 at 0.1389 0.0523 0.9964
Volume 1124.7 Å³ per formula unit, formation energy -1.727 eV/atom

### Ba8Nb7S24
Space group P-1 (No. 2), 78 atoms in the conventional cell
Cell: a = 8.767 Å, b = 11.765 Å, c = 17.978 Å, α = 90.45 °, β = 99.78 °, γ = 90.59 °
Ba ×2 at 0.6235 0.8390 0.3168
Ba ×2 at 0.1154 0.6818 0.3086
Ba ×2 at 0.8652 0.3393 0.1792
Ba ×2 at 0.1253 0.8307 0.0650
Ba ×2 at 0.3724 0.1678 0.1896
Ba ×2 at 0.6288 0.6626 0.0667
Ba ×2 at 0.1204 0.8437 0.5580
Ba ×2 at 0.6161 0.6779 0.5580
Nb ×2 at 0.2829 0.0014 0.3892
Nb ×2 at 0.4670 0.5119 0.2548
Nb ×2 at 0.9967 0.0058 0.2499
Nb ×2 at 0.7518 0.0025 0.1266
Nb ×2 at 0.2213 0.4950 0.1027
Nb ×1 at 0.5000 0.0000 0.0000
Nb ×2 at 0.2299 0.5117 0.6287
Nb ×1 at 0.0000 0.5000 0.5000
S ×2 at 0.5113 0.0861 0.3750
S ×2 at 0.6189 0.3338 0.3106
S ×2 at 0.7417 0.0938 0.2489
S ×2 at 0.0181 0.4108 0.3753
S ×2 at 0.7504 0.5849 0.2525
S ×2 at 0.1297 0.1700 0.3140
S ×2 at 0.8667 0.8315 0.1871
S ×2 at 0.0054 0.5880 0.1322
S ×2 at 0.2314 0.4193 0.2471
S ×2 at 0.2510 0.9201 0.2494
S ×2 at 0.0060 0.0877 0.1236
S ×2 at 0.3730 0.6726 0.1889
S ×2 at 0.1201 0.3263 0.0576
S ×2 at 0.4913 0.9137 0.1242
S ×2 at 0.2426 0.0817 0.0002
S ×2 at 0.4960 0.4207 0.1319
S ×2 at 0.2670 0.5876 0.9981
S ×2 at 0.3797 0.8273 0.9361
S ×2 at 0.0087 0.0811 0.6278
S ×2 at 0.1246 0.3320 0.5636
S ×2 at 0.2401 0.0879 0.4991
S ×2 at 0.2586 0.5830 0.5029
S ×2 at 0.5017 0.4168 0.6212
S ×2 at 0.3643 0.8246 0.4321
Volume 913.7 Å³ per formula unit, formation energy -1.685 eV/atom

### Ba4Nb3Se12
Space group P1 (No. 1), 19 atoms in the conventional cell
Cell: a = 6.055 Å, b = 6.898 Å, c = 12.665 Å, α = 89.59 °, β = 88.33 °, γ = 88.42 °
Ba ×1 at 0.8230 0.5129 0.1404
Ba ×1 at 0.7538 0.0193 0.7036
Ba ×1 at 0.2101 0.9804 0.3284
Ba ×1 at 0.3015 0.5109 0.8586
Nb ×1 at 0.4293 0.4495 0.4861
Nb ×1 at 0.1434 0.0133 0.0278
Nb ×1 at 0.9223 0.5286 0.5037
Se ×1 at 0.1747 0.4632 0.3321
Se ×1 at 0.2451 0.0030 0.8350
Se ×1 at 0.3347 0.7397 0.1004
Se ×1 at 0.1710 0.2536 0.5945
Se ×1 at 0.3460 0.2686 0.0941
Se ×1 at 0.1811 0.7703 0.5644
Se ×1 at 0.8189 0.0188 0.1485
Se ×1 at 0.6499 0.5472 0.6543
Se ×1 at 0.6691 0.7084 0.3795
Se ×1 at 0.8145 0.3380 0.8993
Se ×1 at 0.7075 0.1895 0.4455
Se ×1 at 0.8040 0.6849 0.9037
Volume 528.5 Å³ per formula unit, formation energy -1.416 eV/atom

* * *

Crystal structures of Ba3MgCoNb2O9 (±2 kcal/mol)

A) P1, 237.3 Å³ per formula unit, relative energy 48.7 kcal/mol; a = 5.812 Å, b = 6.358 Å, c = 7.266 Å, α = 81.8 °, β = 88.8 °, γ = 63.4 °
   Ba: 7 to 11 O at 2.53–3.50 Å
   Mg: 4 O at 1.91–2.03 Å
   Nb: 5 to 6 O at 1.83–2.18 Å
   Co: 5 O at 2.15–2.23 Å
   O: 0 to 1 Mg at 1.91–2.03 Å, 1 to 2 Nb at 1.83–2.18 Å, 2 to 4 Ba at 2.53–3.50 Å, 0 to 1 Co at 2.15–2.23 Å
B) Cm, 223.3 Å³ per formula unit, relative energy 0.0 kcal/mol; a = 10.347 Å, b = 5.838 Å, c = 7.496 Å, β = 99.5 °
   Ba: 11 to 12 O at 2.76–3.28 Å
   Mg: 4 O at 1.90–2.10 Å
   Nb: 6 O at 1.92–2.15 Å
   Co: 3 O at 1.86–1.94 Å
   O: 1 to 2 Nb at 1.92–2.15 Å, 3 to 4 Ba at 2.76–3.28 Å, 0 to 1 Mg at 1.90–2.10 Å, 0 to 1 Co at 1.86–1.94 Å
C) P1, 227.7 Å³ per formula unit, relative energy 12.8 kcal/mol; a = 5.723 Å, b = 5.730 Å, c = 7.986 Å, α = 85.3 °, β = 85.4 °, γ = 60.9 °
   Ba: 10 to 11 O at 2.71–3.54 Å
   Mg: 4 O at 1.91–2.18 Å
   Nb: 6 O at 1.90–2.24 Å
   Co: 3 O at 1.82–1.97 Å
   O: 1 to 2 Nb at 1.90–2.24 Å, 3 to 4 Ba at 2.71–3.54 Å, 0 to 1 Co at 1.82–1.97 Å, 0 to 1 Mg at 1.91–2.18 Å
D) P-1, 224.5 Å³ per formula unit, relative energy 18.8 kcal/mol; a = 5.644 Å, b = 6.012 Å, c = 7.814 Å, α = 104.4 °, β = 90.6 °, γ = 117.9 °
   Ba: 10 to 12 O at 2.74–3.44 Å
   Mg: 6 O at 2.03–2.25 Å
   Nb: 6 O at 1.94–2.09 Å
   Co: 4 O at 2.03–2.12 Å
   O: 1 to 2 Nb at 1.94–2.09 Å, 3 to 4 Ba at 2.74–3.44 Å, 0 to 1 Mg at 2.03–2.25 Å, 0 to 1 Co at 2.03–2.12 Å

* * *

Crystal structures of BaNb3NO7 (±1.9 kcal/mol)

A) Cm, 175.2 Å³ per formula unit, relative energy 0.0 kcal/mol
   Ba: 6 to 9 O at 2.67–3.59 Å
   Nb: 3 to 6 O at 1.79–2.46 Å, 0 to 3 N at 1.87–2.22 Å
   N: 2 to 4 Nb at 1.87–2.22 Å
   O: 1 to 4 Nb at 1.79–2.46 Å, 0 to 4 Ba at 2.67–3.59 Å

B) Cm, 177.5 Å³ per formula unit, relative energy 3.5 kcal/mol
   Ba: 4 to 6 O at 2.71–2.78 Å, 2 to 3 N at 2.72–3.63 Å
   Nb: 0 to 3 N at 1.77–2.05 Å, 3 to 6 O at 1.78–2.66 Å
   N: 1 to 3 Nb at 1.77–2.05 Å, 1 to 4 Ba at 2.72–3.63 Å
   O: 1 to 4 Nb at 1.78–2.66 Å, 0 to 2 Ba at 2.71–2.78 Å

C) P1, 176.6 Å³ per formula unit, relative energy 1.3 kcal/mol
   Ba: 4 to 6 O at 2.63–2.73 Å, 0 to 2 N at 2.79–2.82 Å
   Nb: 4 to 6 O at 1.78–2.42 Å, 0 to 2 N at 1.91–2.17 Å
   N: 2 to 3 Nb at 1.91–2.17 Å, 0 to 2 Ba at 2.79–2.82 Å
   O: 1 to 4 Nb at 1.78–2.42 Å, 0 to 2 Ba at 2.63–2.73 Å

D) Cm, 176.7 Å³ per formula unit, relative energy 3.6 kcal/mol
   Ba: 4 to 7 O at 2.67–3.44 Å, 2 N at 2.73–3.32 Å
   Nb: 0 to 2 N at 1.76–2.03 Å, 4 to 6 O at 1.78–2.54 Å
   N: 1 to 2 Nb at 1.76–2.03 Å, 0 to 4 Ba at 2.73–3.32 Å
   O: 1 to 4 Nb at 1.78–2.54 Å, 0 to 2 Ba at 2.67–3.44 Å

* * *

Relaxed crystal structures (±0.7 kcal/mol per atom)

Ba2TmNbO6
Space group Fm-3m (No. 225), 40 atoms in the conventional cell
Cell: a = 8.376 Å
Ba ×8 at 0.2500 0.2500 0.7500; neighbours 12 O at 2.96 Å
Tm ×4 at 0.0000 0.0000 0.5000; neighbours 6 O at 2.20 Å
Nb ×4 at 0.5000 0.0000 0.5000; neighbours 6 O at 1.99 Å
O ×24 at 0.5000 0.7628 0.5000; neighbours 1 Nb at 1.99 Å, 1 Tm at 2.20 Å, 4 Ba at 2.96 Å
Volume 146.9 Å³ per formula unit, formation energy -799 kcal/mol
Same arrangement of atoms: Rb2HgInBr6, Cs2HgBiBr6, Cs2InBiCl6, Cs2HgAsI6

BaNb2V2O11
Space group P1 (No. 1), 16 atoms in the conventional cell
Cell: a = 5.544 Å, b = 5.547 Å, c = 9.849 Å, α = 90.08 °, β = 106.15 °, γ = 119.87 °
Ba ×1 at 0.0508 0.0324 0.9998; neighbours 11 O at 2.75–3.48 Å
Nb ×1 at 0.2325 0.1076 0.3905; neighbours 6 O at 1.81–2.15 Å
Nb ×1 at 0.7080 0.8479 0.6098; neighbours 6 O at 1.82–2.13 Å
V ×1 at 0.8048 0.4007 0.1948; neighbours 4 O at 1.65–1.77 Å
V ×1 at 0.2041 0.6026 0.8049; neighbours 4 O at 1.65–1.78 Å
O ×1 at 0.9696 0.9793 0.4869; neighbours 2 Nb at 1.81–2.01 Å
O ×1 at 0.4748 0.4928 0.5059; neighbours 2 Nb at 1.82–1.99 Å
O ×1 at 0.4882 0.9984 0.5076; neighbours 2 Nb at 1.88–1.91 Å
O ×1 at 0.0237 0.2530 0.2424; neighbours 1 V at 1.74 Å, 1 Nb at 2.03 Å, 1 Ba at 2.76 Å
O ×1 at 0.5270 0.2674 0.2658; neighbours 1 V at 1.70 Å, 1 Nb at 2.15 Å, 1 Ba at 2.87 Å
O ×1 at 0.0250 0.7724 0.2389; neighbours 1 V at 1.77 Å, 1 Nb at 1.98 Å, 1 Ba at 2.76 Å
O ×1 at 0.0079 0.7649 0.7428; neighbours 1 V at 1.72 Å, 1 Nb at 2.06 Å, 1 Ba at 2.82 Å
O ×1 at 0.5437 0.7760 0.7690; neighbours 1 V at 1.78 Å, 1 Nb at 1.97 Å, 1 Ba at 2.75 Å
O ×1 at 0.0125 0.2500 0.7411; neighbours 1 V at 1.70 Å, 1 Nb at 2.13 Å, 1 Ba at 2.82 Å
O ×1 at 0.6496 0.3184 0.0195; neighbours 1 V at 1.65 Å, 3 Ba at 2.82–3.48 Å
O ×1 at 0.2777 0.6363 0.9801; neighbours 1 V at 1.65 Å, 2 Ba at 2.96–3.06 Å
Volume 248.7 Å³ per formula unit, formation energy -1026 kcal/mol

Ba4Nb2WO12
Space group R3m (No. 160), 57 atoms in the conventional cell
Cell: a = 5.748 Å, c = 27.915 Å
Ba ×3 at 0.3333 0.6667 0.3761; neighbours 12 O at 2.76–2.87 Å
Ba ×3 at 0.6667 0.3333 0.6223; neighbours 12 O at 2.72–2.91 Å
Ba ×3 at 0.3333 0.6667 0.5330; neighbours 12 O at 2.83–3.10 Å
Ba ×3 at 0.6667 0.3333 0.4685; neighbours 12 O at 2.73–3.11 Å
Nb ×3 at 0.3333 0.6667 0.6658; neighbours 6 O at 1.94–2.05 Å
Nb ×3 at 0.0000 0.0000 0.5758; neighbours 6 O at 1.84–2.23 Å
W ×3 at 0.0000 0.0000 0.4217; neighbours 6 O at 1.81–2.10 Å
O ×9 at 0.8351 0.6703 0.3749; neighbours 1 Nb at 2.05 Å, 1 W at 2.10 Å, 4 Ba at 2.87–3.11 Å
O ×9 at 0.1698 0.3396 0.6277; neighbours 2 Nb at 1.94–2.23 Å, 4 Ba at 2.84–3.10 Å
O ×9 at 0.8355 0.6710 0.5457; neighbours 1 Nb at 1.84 Å, 4 Ba at 2.72–2.90 Å
O ×9 at 0.1591 0.3183 0.4529; neighbours 1 W at 1.81 Å, 4 Ba at 2.76–2.91 Å
Volume 266.2 Å³ per formula unit, formation energy -1369 kcal/mol

Rb2BaNb2Se11
Space group P2_1/c (No. 14), 64 atoms in the conventional cell
Cell: a = 7.807 Å, b = 13.683 Å, c = 16.982 Å, β = 97.70 °
Rb ×4 at 0.7303 0.5453 0.9135; neighbours 12 Se at 3.40–4.42 Å
Rb ×4 at 0.6942 0.8860 0.7325; neighbours 12 Se at 3.37–4.32 Å
Ba ×4 at 0.7412 0.8783 0.0297; neighbours 10 Se at 3.28–4.00 Å
Nb ×4 at 0.8592 0.3258 0.1951; neighbours 7 Se at 2.33–2.93 Å
Nb ×4 at 0.2757 0.7161 0.6063; neighbours 7 Se at 2.37–2.88 Å
Se ×4 at 0.8591 0.1585 0.3026; neighbours 1 Se at 2.38 Å, 2 Nb at 2.62–2.93 Å, 3 Rb at 3.58–4.32 Å
Se ×4 at 0.8461 0.1197 0.0238; neighbours 1 Se at 2.42 Å, 1 Nb at 2.64 Å, 2 Ba at 3.41–3.46 Å
Se ×4 at 0.0484 0.2849 0.6135; neighbours 1 Se at 2.42 Å, 1 Nb at 2.64 Å, 1 Ba at 3.36 Å, 2 Rb at 3.37–3.76 Å
Se ×4 at 0.5138 0.1881 0.4461; neighbours 1 Nb at 2.37 Å, 1 Ba at 3.34 Å, 3 Rb at 3.40–3.79 Å
Se ×4 at 0.4444 0.8235 0.2542; neighbours 1 Se at 2.40 Å, 2 Nb at 2.63–2.73 Å, 3 Rb at 3.51–4.13 Å
Se ×4 at 0.7967 0.4475 0.0995; neighbours 1 Nb at 2.33 Å, 4 Rb at 3.38–4.09 Å
Se ×4 at 0.4075 0.5420 0.6091; neighbours 1 Nb at 2.59 Å, 2 Ba at 3.28–3.34 Å, 1 Rb at 3.60 Å
Se ×4 at 0.6143 0.2976 0.6505; neighbours 1 Se at 2.40 Å, 1 Nb at 2.59 Å, 2 Rb at 3.53–4.42 Å, 1 Ba at 4.00 Å
Se ×4 at 0.0716 0.5716 0.6749; neighbours 1 Se at 2.38 Å, 2 Nb at 2.61–2.88 Å, 1 Rb at 3.39 Å, 1 Ba at 3.39 Å
Se ×4 at 0.9995 0.8157 0.5660; neighbours 1 Se at 2.38 Å, 1 Nb at 2.57 Å, 1 Ba at 3.34 Å, 3 Rb at 3.64–4.05 Å
Se ×4 at 0.8331 0.6363 0.7317; neighbours 1 Se at 2.38 Å, 1 Nb at 2.61 Å, 1 Ba at 3.42 Å, 2 Rb at 3.52–3.59 Å
Volume 449.5 Å³ per formula unit, formation energy -380 kcal/mol